# Crystal structures (computed, ±1.2 kcal/mol per atom)

### MgYb2
Space group C2/m (No. 12), 12 atoms in the conventional cell
Cell: a = 12.410 Å, b = 3.753 Å, c = 9.359 Å, β = 112.25 °
Yb ×4 at 0.3383 0.5000 0.4053; neighbours 2 Mg at 3.44 Å, 10 Yb at 3.72–3.88 Å
Yb ×4 at 0.9895 0.5000 0.7929; neighbours 5 Mg at 3.46–3.67 Å, 8 Yb at 3.75–3.88 Å
Mg ×4 at 0.8076 0.0000 0.9192; neighbours 2 Mg at 3.08 Å, 7 Yb at 3.44–3.67 Å
Volume 100.8 Å³ per formula unit, formation energy -1 kcal/mol

### NbNiIn
Space group F-43m (No. 216), 12 atoms in the conventional cell
Cell: a = 6.188 Å
Nb ×4 at 0.2500 0.7500 0.7500; neighbours 4 In at 2.68 Å, 4 Ni at 2.68 Å
In ×4 at 0.0000 0.0000 0.0000; neighbours 4 Nb at 2.68 Å, 6 Ni at 3.09 Å
Ni ×4 at 0.5000 0.5000 0.5000; neighbours 4 Nb at 2.68 Å, 6 In at 3.09 Å
Volume 59.2 Å³ per formula unit, formation energy 44 kcal/mol
Same arrangement of atoms: MgAuSn, HfNiSn, TaPtTl, HfPtGe

### MgHg2Mo2O8
Space group P1 (No. 1), 13 atoms in the conventional cell
Cell: a = 5.340 Å, b = 5.753 Å, c = 6.386 Å, α = 67.21 °, β = 87.71 °, γ = 64.89 °
Mg ×1 at 0.0418 0.4155 0.2747; neighbours 6 O at 2.03–2.37 Å
Hg ×1 at 0.5302 0.5023 0.5391; neighbours 6 O at 2.12–2.66 Å
Hg ×1 at 0.9525 0.7336 0.7139; neighbours 4 O at 2.01–2.74 Å
Mo ×1 at 0.7172 0.0441 0.1600; neighbours 6 O at 1.74–2.21 Å
Mo ×1 at 0.2663 0.9848 0.8983; neighbours 6 O at 1.74–2.18 Å
O ×1 at 0.0111 0.7192 0.4057; neighbours 1 Mo at 1.96 Å, 2 Hg at 2.01–2.53 Å, 1 Mg at 2.16 Å
O ×1 at 0.4782 0.2456 0.2873; neighbours 1 Mo at 1.74 Å, 1 Mg at 2.10 Å, 1 Hg at 2.66 Å
O ×1 at 0.0292 0.2050 0.6106; neighbours 1 Mo at 1.90 Å, 1 Mg at 2.03 Å, 2 Hg at 2.42–2.74 Å
O ×1 at 0.5027 0.7259 0.8180; neighbours 1 Mo at 1.74 Å, 2 Hg at 2.48–2.54 Å
O ×1 at 0.0171 0.7756 0.0054; neighbours 1 Hg at 2.03 Å, 1 Mg at 2.07 Å, 2 Mo at 2.08–2.21 Å
O ×1 at 0.4734 0.2192 0.8522; neighbours 2 Mo at 2.02–2.03 Å, 1 Hg at 2.14 Å
O ×1 at 0.9955 0.2009 0.0790; neighbours 2 Mo at 2.00–2.10 Å, 1 Mg at 2.15 Å
O ×1 at 0.5723 0.7585 0.2098; neighbours 2 Mo at 2.01–2.18 Å, 1 Hg at 2.12 Å, 1 Mg at 2.37 Å
Volume 161.9 Å³ per formula unit, formation energy -480 kcal/mol

### MgW3TeO12
Space group P1 (No. 1), 17 atoms in the conventional cell
Cell: a = 5.040 Å, b = 5.732 Å, c = 7.770 Å, α = 100.12 °, β = 90.71 °, γ = 90.31 °
Mg ×1 at 0.5067 0.8862 0.2997; neighbours 6 O at 2.01–2.11 Å
Te ×1 at 0.4906 0.4605 0.5420; neighbours 3 O at 1.89 Å
W ×1 at 0.9934 0.0087 0.5473; neighbours 6 O at 1.75–2.67 Å
W ×1 at 0.5049 0.4301 0.0025; neighbours 6 O at 1.77–2.31 Å
W ×1 at 0.0113 0.9444 0.0105; neighbours 6 O at 1.75–2.17 Å
O ×1 at 0.3149 0.8929 0.5401; neighbours 1 W at 1.75 Å, 1 Mg at 2.11 Å
O ×1 at 0.1573 0.0193 0.2233; neighbours 2 W at 1.78–2.67 Å, 1 Mg at 2.04 Å
O ×1 at 0.2775 0.1928 0.9388; neighbours 2 W at 1.77–2.10 Å
O ×1 at 0.1484 0.3320 0.5638; neighbours 1 Te at 1.89 Å, 1 W at 1.99 Å
O ×1 at 0.7838 0.2703 0.0571; neighbours 2 W at 1.77–2.17 Å
O ×1 at 0.3861 0.5500 0.2142; neighbours 1 W at 1.78 Å, 1 Mg at 2.01 Å
O ×1 at 0.6234 0.4590 0.7697; neighbours 1 Te at 1.89 Å, 1 W at 1.95 Å
O ×1 at 0.2034 0.6965 0.9278; neighbours 2 W at 1.75–2.30 Å
O ×1 at 0.8313 0.7671 0.4125; neighbours 1 W at 1.77 Å, 1 Mg at 2.02 Å
O ×1 at 0.7076 0.7992 0.0602; neighbours 2 W at 1.82–2.31 Å, 1 Mg at 2.11 Å
O ×1 at 0.8842 0.9776 0.7592; neighbours 2 W at 1.78–2.09 Å
O ×1 at 0.6752 0.1841 0.4432; neighbours 1 Te at 1.89 Å, 1 Mg at 2.04 Å, 1 W at 2.12 Å
Volume 220.9 Å³ per formula unit, formation energy -818 kcal/mol

### Na6Y2Sc2Si3S3O24
Space group P1 (No. 1), 120 atoms in the conventional cell
Cell: a = 8.991 Å, b = 9.056 Å, c = 22.057 Å, α = 89.62 °, β = 89.49 °, γ = 60.33 °
Na: neighbours 5 to 8 O at 2.19–3.03 Å
Y: neighbours 6 to 8 O at 2.12–2.95 Å
Sc: neighbours 6 O at 1.95–2.43 Å
Si: neighbours 4 O at 1.60–1.68 Å
S: neighbours 4 O at 1.45–1.50 Å
O: neighbours 0 to 1 Si at 1.60–1.68 Å, 0 to 1 Sc at 1.95–2.43 Å, 0 to 3 Na at 2.19–3.03 Å, 0 to 1 S at 1.45–1.50 Å, 0 to 2 Y at 2.12–2.95 Å
Volume 520.1 Å³ per formula unit, formation energy -2532 kcal/mol

### Na5H7Se4O18
Space group P1 (No. 1), 34 atoms in the conventional cell
Cell: a = 6.077 Å, b = 7.077 Å, c = 11.001 Å, α = 82.31 °, β = 89.94 °, γ = 88.15 °
Na ×1 at 0.9257 0.1778 0.7263; neighbours 6 O at 2.22–2.63 Å
Na ×1 at 0.9533 0.7383 0.2765; neighbours 6 O at 2.25–2.75 Å
Na ×1 at 0.5881 0.9289 0.5792; neighbours 5 O at 2.28–2.82 Å, 2 H at 2.38–2.40 Å
Na ×1 at 0.5965 0.7654 0.8567; neighbours 5 O at 2.28–2.67 Å
Na ×1 at 0.4355 0.0479 0.1788; neighbours 5 O at 2.29–2.88 Å
H ×1 at 0.3865 0.8495 0.4063; neighbours 1 Na at 2.40 Å
H ×1 at 0.5731 0.4756 0.4979
H ×1 at 0.8018 0.4007 0.0221; neighbours 1 O at 0.99 Å
H ×1 at 0.2489 0.8231 0.0439; neighbours 1 O at 0.98 Å
H ×1 at 0.4734 0.4199 0.4892
H ×1 at 0.5009 0.8227 0.3888; neighbours 1 Na at 2.38 Å
H ×1 at 0.7229 0.0083 0.0108; neighbours 1 O at 0.99 Å
Se ×1 at 0.3999 0.1953 0.8441; neighbours 2 O at 1.67–1.70 Å
Se ×1 at 0.4699 0.5853 0.1504; neighbours 3 O at 1.66–1.80 Å
Se ×1 at 0.9438 0.2123 0.3133; neighbours 4 O at 1.60–1.90 Å
Se ×1 at 0.0796 0.6999 0.6725; neighbours 4 O at 1.61–1.73 Å
O ×1 at 0.9144 0.1974 0.9418; neighbours 2 O at 1.42 Å, 1 Na at 2.39 Å
O ×1 at 0.5555 0.5278 0.0159; neighbours 1 Se at 1.66 Å, 1 Na at 2.28 Å
O ×1 at 0.6863 0.1956 0.2861; neighbours 1 Se at 1.60 Å, 1 Na at 2.29 Å
O ×1 at 0.3323 0.7448 0.7026; neighbours 1 Se at 1.62 Å, 2 Na at 2.36 Å
O ×1 at 0.4419 0.0267 0.9675; neighbours 1 Se at 1.70 Å, 2 Na at 2.35–2.51 Å
O ×1 at 0.6282 0.7612 0.1774; neighbours 1 Se at 1.66 Å, 2 Na at 2.25–2.31 Å
O ×1 at 0.9481 0.3337 0.0233; neighbours 1 H at 0.99 Å, 1 O at 1.42 Å
O ×1 at 0.8845 0.0161 0.0132; neighbours 1 H at 0.99 Å, 1 O at 1.43 Å
O ×1 at 0.5606 0.1180 0.7364; neighbours 1 Se at 1.67 Å, 3 Na at 2.27–2.67 Å
O ×1 at 0.2194 0.7210 0.1105; neighbours 1 H at 0.98 Å, 1 Se at 1.80 Å, 2 Na at 2.45–2.88 Å
O ×1 at 0.1055 0.0432 0.2792; neighbours 1 Se at 1.61 Å, 2 Na at 2.29–2.38 Å
O ×1 at 0.9010 0.8421 0.7285; neighbours 1 Se at 1.63 Å, 3 Na at 2.36–2.52 Å
O ×1 at 0.1283 0.1537 0.5361; neighbours 1 O at 1.31 Å, 1 Na at 2.45 Å
O ×1 at 0.8397 0.7671 0.4748; neighbours 1 O at 1.47 Å, 2 Na at 2.28–2.32 Å
O ×1 at 0.9298 0.1679 0.4878; neighbours 1 O at 1.31 Å, 1 Se at 1.90 Å, 2 Na at 2.63–2.82 Å
O ×1 at 0.0712 0.7628 0.5147; neighbours 1 O at 1.47 Å, 1 Se at 1.73 Å, 1 Na at 2.75 Å
O ×1 at 0.0451 0.4192 0.2889; neighbours 1 Se at 1.60 Å, 1 Na at 2.29 Å
O ×1 at 0.0186 0.4807 0.7095; neighbours 1 Se at 1.61 Å, 1 Na at 2.22 Å
Volume 468.6 Å³ per formula unit, formation energy -665 kcal/mol